Relaxed crystal structures (calculated, ±0.03 eV/atom)

### N2SeCl6
Space group Fm-3m (No. 225), 36 atoms in the conventional cell
Cell: a = 9.767 Å
Se ×4 at 0.5000 0.5000 0.0000; neighbours 6 Cl at 2.21 Å
N ×8 at 0.2500 0.2500 0.7500
Cl ×24 at 0.5000 0.5000 0.7733; neighbours 1 Se at 2.21 Å
Volume 233.0 Å³ per formula unit, formation energy 1.038 eV/atom

### TcO2F3
Space group P-1 (No. 2), 48 atoms in the conventional cell
Cell: a = 7.658 Å, b = 7.727 Å, c = 11.529 Å, α = 89.28 °, β = 89.16 °, γ = 83.78 °
Tc ×2 at 0.7316 0.5280 0.4127; neighbours 2 O at 1.66 Å, 4 F at 1.83–2.10 Å
Tc ×2 at 0.7540 0.9135 0.6285; neighbours 2 O at 1.66 Å, 4 F at 1.84–2.10 Å
Tc ×2 at 0.7537 0.5479 0.8793; neighbours 2 O at 1.66 Å, 4 F at 1.83–2.09 Å
Tc ×2 at 0.7806 0.9495 0.0968; neighbours 2 O at 1.66 Å, 4 F at 1.84–2.09 Å
O ×2 at 0.2102 0.6099 0.0226; neighbours 1 Tc at 1.66 Å
O ×2 at 0.7945 0.9770 0.4937; neighbours 1 Tc at 1.66 Å
O ×2 at 0.6645 0.4257 0.2985; neighbours 1 Tc at 1.66 Å
O ×2 at 0.7325 0.0988 0.7006; neighbours 1 Tc at 1.66 Å
O ×2 at 0.0725 0.4221 0.6299; neighbours 1 Tc at 1.66 Å
O ×2 at 0.2230 0.8603 0.8381; neighbours 1 Tc at 1.66 Å
O ×2 at 0.3888 0.1352 0.8422; neighbours 1 Tc at 1.66 Å
O ×2 at 0.6837 0.4443 0.7668; neighbours 1 Tc at 1.66 Å
F ×2 at 0.9820 0.5591 0.8323; neighbours 1 Tc at 1.83 Å
F ×2 at 0.4628 0.3567 0.0658; neighbours 1 Tc at 1.85 Å
F ×1 at 0.0000 0.0000 0.0000; neighbours 2 Tc at 2.07 Å
F ×2 at 0.8319 0.7246 0.9979; neighbours 2 Tc at 2.08 Å
F ×2 at 0.2821 0.2221 0.2188; neighbours 2 Tc at 2.07–2.09 Å
F ×2 at 0.6745 0.0297 0.9618; neighbours 1 Tc at 1.84 Å
F ×2 at 0.6088 0.7420 0.3809; neighbours 1 Tc at 1.85 Å
F ×2 at 0.0158 0.1586 0.3345; neighbours 1 Tc at 1.84 Å
F ×2 at 0.4812 0.1116 0.3840; neighbours 1 Tc at 1.84 Å
F ×2 at 0.9542 0.8291 0.1853; neighbours 1 Tc at 1.85 Å
F ×1 at 0.5000 0.5000 0.5000; neighbours 2 Tc at 2.06 Å
F ×2 at 0.2302 0.3438 0.4313; neighbours 2 Tc at 2.10 Å
F ×2 at 0.8008 0.3385 0.5048; neighbours 1 Tc at 1.83 Å
Volume 84.8 Å³ per formula unit, formation energy -1.704 eV/atom

### Li2CoMnO4
Space group C2/m (No. 12), 16 atoms in the conventional cell
Cell: a = 9.603 Å, b = 2.860 Å, c = 5.110 Å, β = 100.36 °
Li ×4 at 0.2543 0.5000 0.7452; neighbours 6 O at 2.01–2.23 Å
Mn ×2 at 0.5000 0.0000 0.0000; neighbours 6 O at 1.91 Å
Co ×2 at 0.5000 0.5000 0.5000; neighbours 6 O at 2.05–2.11 Å
O ×4 at 0.1150 0.5000 0.3469; neighbours 1 Mn at 1.91 Å, 3 Li at 2.01–2.23 Å, 2 Co at 2.05 Å
O ×4 at 0.1126 0.0000 0.8955; neighbours 2 Mn at 1.93 Å, 3 Li at 2.04–2.21 Å, 1 Co at 2.11 Å
Volume 69.0 Å³ per formula unit, formation energy -1.941 eV/atom